# TaRhGe polymorphs (computed, from a machine-learned potential, ±7 meV/atom)

a) Pnma, 45.2 Å³ per formula unit, relative energy 0 meV/atom; a = 6.408 Å, b = 3.817 Å, c = 7.390 Å
   Ta (0.527, 0.750, 0.178): 5 Ge at 2.68–2.76 Å, 6 Rh at 2.92–3.03 Å, 6 Ta at 3.27–3.82 Å
   Ge (0.239, 0.250, 0.124): 4 Rh at 2.43–2.50 Å, 5 Ta at 2.68–2.76 Å
   Rh (0.856, 0.250, 0.063): 4 Ge at 2.43–2.50 Å, 2 Rh at 2.81 Å, 6 Ta at 2.92–3.03 Å
b) F-43m, 54.5 Å³ per formula unit, relative energy 733 meV/atom; a = 6.019 Å
   Ta (0.750, 0.750, 0.750): 4 Rh at 2.61 Å, 4 Ge at 2.61 Å
   Ge (0.500, 0.000, 0.000): 4 Ta at 2.61 Å, 6 Rh at 3.01 Å
   Rh (0.000, 0.500, 0.500): 4 Ta at 2.61 Å, 6 Ge at 3.01 Å


# RhTaO4 polymorphs (±0.9 kcal/mol)

1) I4_1md, 66.5 Å³ per formula unit, energy above the lowest 0.0 kcal/mol
   Ta: 6 O at 1.92–2.02 Å
   Rh: 6 O at 1.99–2.05 Å
   O: 1 Ta at 1.92 Å, 2 Rh at 1.99–2.05 Å
   O: 2 Ta at 2.01 Å, 1 Rh at 2.03 Å
2) Cmmm, 66.0 Å³ per formula unit, energy above the lowest 5.7 kcal/mol
   Ta: 6 O at 1.96–2.00 Å
   Rh: 6 O at 2.02 Å
   O: 2 Ta at 2.00 Å, 1 Rh at 2.02 Å
   O: 1 Ta at 1.96 Å, 2 Rh at 2.02 Å


# Bond lengths by coordination number

Rh–Te: neighbours 6; average length, median 2.65 Å; average length, middle 80% 2.63–2.67 Å; crystals 9; example Rh3Te8.